## Relaxed crystal structures (calculated, from a machine-learned potential, ±5 kJ/mol per atom)

### LiRh2Bi
Space group Fm-3m (No. 225), 16 atoms in the conventional cell
Cell: a = 6.229 Å
Li ×4; neighbours 8 Rh at 2.70 Å, 6 Bi at 3.11 Å
Bi ×4; neighbours 8 Rh at 2.70 Å, 6 Li at 3.11 Å
Rh ×8; neighbours 4 Bi at 2.70 Å, 4 Li at 2.70 Å, 6 Rh at 3.11 Å
Volume 60.4 Å³ per formula unit, formation energy -106 kJ/mol
Same arrangement of atoms: NaCd2In, Hf2VTc, Ti2OsCo, Pt2CuZn

---

### Mg7Sc
Space group Fm-3m (No. 225), 32 atoms in the conventional cell
Cell: a = 9.040 Å
Mg ×4; neighbours 12 Mg at 3.20 Å
Mg ×24; neighbours 10 Mg at 3.20 Å, 2 Sc at 3.20 Å
Sc ×4; neighbours 12 Mg at 3.20 Å
Volume 184.7 Å³ per formula unit, formation energy 9 kJ/mol
Same arrangement of atoms: Mg7Nb, LiPd7, Pt7Sb

---

### KLuMo2O8
Space group Pbcn (No. 60), 48 atoms in the conventional cell
Cell: a = 5.017 Å, b = 18.221 Å, c = 7.777 Å
K ×4; neighbours 8 O at 2.67–3.47 Å
Lu ×4; neighbours 8 O at 2.24–2.44 Å
Mo ×8; neighbours 6 O at 1.72–2.67 Å
O ×8; neighbours 1 Mo at 1.72 Å, 2 K at 2.67–2.76 Å
O ×8; neighbours 1 Mo at 1.76 Å, 1 Lu at 2.26 Å, 1 K at 3.47 Å
O ×8; neighbours 2 Mo at 1.85–2.67 Å, 2 Lu at 2.33–2.44 Å
O ×8; neighbours 2 Mo at 1.79–2.65 Å, 1 Lu at 2.24 Å, 1 K at 2.78 Å
Volume 177.7 Å³ per formula unit, formation energy -2957 kJ/mol

---

### IrBr3
Space group C2/m (No. 12), 16 atoms in the conventional cell
Cell: a = 6.305 Å, b = 10.923 Å, c = 6.299 Å, β = 108.60 °
Ir ×4; neighbours 6 Br at 2.48 Å
Br ×8; neighbours 2 Ir at 2.48 Å
Br ×4; neighbours 2 Ir at 2.48 Å
Volume 102.8 Å³ per formula unit, formation energy -143 kJ/mol

---

### Tb3Ni6Al2
Space group Im-3m (No. 229), 44 atoms in the conventional cell
Cell: a = 8.896 Å
Tb ×12; neighbours 8 Ni at 2.79–3.00 Å, 4 Al at 3.17 Å, 5 Tb at 3.66–3.72 Å
Al ×8; neighbours 6 Ni at 2.47 Å, 6 Tb at 3.17 Å
Ni ×24; neighbours 2 Al at 2.47 Å, 6 Ni at 2.57–2.94 Å, 4 Tb at 2.79–3.00 Å
Volume 176.0 Å³ per formula unit, formation energy -577 kJ/mol
Same arrangement of atoms: Sm3Ni6Si2, Er3Ni6Ga2, Y3Ni6Si2, Nd3Ni6Ga2

---

### VNO2F2
Space group P1 (No. 1), 24 atoms in the conventional cell
Cell: a = 4.889 Å, b = 8.253 Å, c = 9.599 Å, α = 75.94 °, β = 76.56 °, γ = 82.47 °
V ×1; neighbours 4 O at 1.58–2.27 Å, 2 F at 1.83–2.00 Å
V ×1; neighbours 4 O at 1.57–2.33 Å, 2 F at 1.81–2.05 Å, 1 V at 2.87 Å
V ×1; neighbours 2 O at 1.62–1.65 Å, 3 F at 1.75–2.19 Å
V ×1; neighbours 2 O at 1.61 Å, 2 F at 1.80–1.84 Å, 1 V at 2.87 Å
N ×1; neighbours 1 O at 1.15 Å
N ×1; neighbours 1 O at 1.15 Å
N ×1; neighbours 1 F at 1.34 Å
N ×1; neighbours 1 F at 1.33 Å
O ×1; neighbours 1 V at 1.58 Å
O ×1; neighbours 1 V at 1.57 Å
O ×1; neighbours 2 V at 1.62–2.27 Å
O ×1; neighbours 2 V at 1.61–2.33 Å
O ×1; neighbours 2 V at 1.65–2.08 Å
O ×1; neighbours 2 V at 1.63–2.15 Å
O ×1; neighbours 1 N at 1.15 Å, 1 V at 2.17 Å
O ×1; neighbours 1 N at 1.15 Å, 1 V at 2.16 Å
F ×1; neighbours 1 V at 1.83 Å
F ×1; neighbours 1 V at 1.81 Å
F ×1; neighbours 1 V at 1.75 Å
F ×1; neighbours 2 V at 1.80–2.19 Å
F ×1; neighbours 2 V at 1.92–2.00 Å
F ×1; neighbours 2 V at 1.84–2.05 Å
F ×1; neighbours 1 N at 1.33 Å
F ×1; neighbours 1 N at 1.34 Å
Volume 91.1 Å³ per formula unit, formation energy -776 kJ/mol

---

### DyFe2Si2
Space group I4/mmm (No. 139), 10 atoms in the conventional cell
Cell: a = 3.931 Å, c = 9.659 Å
Dy ×2; neighbours 10 Si at 3.05–3.58 Å, 8 Fe at 3.11 Å, 4 Dy at 3.93 Å
Fe ×4; neighbours 4 Si at 2.28 Å, 4 Fe at 2.78 Å, 4 Dy at 3.11 Å
Si ×4; neighbours 4 Fe at 2.28 Å, 1 Si at 2.50 Å, 5 Dy at 3.05–3.58 Å
Volume 74.6 Å³ per formula unit, formation energy -303 kJ/mol
Same arrangement of atoms: NdNi2P2, ErNi2P2, PrPd2Si2, ThRu2Si2

---

### Mg5Ge2N6
Space group C2/c (No. 15), 52 atoms in the conventional cell
Cell: a = 9.565 Å, b = 5.347 Å, c = 12.884 Å, β = 91.73 °
Mg ×8; neighbours 4 N at 2.04–2.31 Å
Mg ×8; neighbours 4 N at 2.09–2.24 Å
Mg ×4; neighbours 4 N at 2.05–2.15 Å
Ge ×8; neighbours 4 N at 1.80–1.92 Å, 1 Ge at 2.60 Å
N ×8; neighbours 1 Ge at 1.80 Å, 4 Mg at 2.04–2.24 Å
N ×8; neighbours 1 Ge at 1.86 Å, 4 Mg at 2.05–2.31 Å
N ×8; neighbours 2 Ge at 1.89–1.92 Å, 2 Mg at 2.09 Å
Volume 164.7 Å³ per formula unit, formation energy -734 kJ/mol